## Crystal structure (computed, from a machine-learned potential, ±0.03 eV/atom)

FeO2
Space group R-3m (No. 166), 9 atoms in the conventional cell
Cell: a = 2.816 Å, c = 13.229 Å
Fe ×3 at 0.6667 0.3333 0.8333; neighbours 6 O at 1.88 Å
O ×6 at 0.3333 0.6667 0.9053; neighbours 3 Fe at 1.88 Å
Volume 30.3 Å³ per formula unit, formation energy -1.156 eV/atom

* * *

## Crystal structures (±0.05 eV/atom)

### RbCuF3
Space group P4/mmm (No. 123), 5 atoms in the conventional cell
Cell: a = 3.937 Å, c = 4.357 Å
Rb ×1 at 0.5000 0.5000 0.5000
Cu ×1 at 0.0000 0.0000 0.0000
F ×2 at 0.5000 0.0000 0.0000
F ×1 at 0.0000 0.0000 0.5000
Volume 67.5 Å³ per formula unit, formation energy -2.353 eV/atom

### Co3Cr3Sb2O16
Space group P1 (No. 1), 24 atoms in the conventional cell
Cell: a = 5.652 Å, b = 5.669 Å, c = 9.084 Å, α = 89.19 °, β = 88.43 °, γ = 60.27 °
Cr ×1 at 0.1695 0.6647 0.7966
Cr ×1 at 0.6637 0.1758 0.7727
Cr ×1 at 0.8283 0.8370 0.2783
Co ×1 at 0.1775 0.1694 0.7888
Co ×1 at 0.3401 0.8336 0.2906
Co ×1 at 0.8296 0.3441 0.2901
Sb ×1 at 0.3209 0.3370 0.5038
Sb ×1 at 0.6687 0.6512 0.0123
O ×1 at 0.1535 0.6806 0.4009
O ×1 at 0.4795 0.4854 0.6589
O ×1 at 0.3479 0.3231 0.8963
O ×1 at 0.0027 0.0081 0.6935
O ×1 at 0.0023 0.0017 0.1963
O ×1 at 0.6674 0.1668 0.3976
O ×1 at 0.0397 0.4813 0.6700
O ×1 at 0.4823 0.0377 0.6578
O ×1 at 0.8343 0.8256 0.8933
O ×1 at 0.1522 0.1634 0.4016
O ×1 at 0.5179 0.9638 0.1590
O ×1 at 0.9686 0.5167 0.1613
O ×1 at 0.6651 0.6719 0.3942
O ×1 at 0.3327 0.8257 0.8960
O ×1 at 0.5154 0.5174 0.1731
O ×1 at 0.8397 0.3181 0.9015
Volume 252.7 Å³ per formula unit, formation energy -1.517 eV/atom

### LiFeSiO4
Space group Pna2_1 (No. 33), 28 atoms in the conventional cell
Cell: a = 10.617 Å, b = 4.964 Å, c = 6.244 Å
Li ×4 at 0.6702 0.1583 0.7110
Fe ×4 at 0.9180 0.1626 0.9616
Si ×4 at 0.6653 0.1568 0.2076
O ×4 at 0.3366 0.1691 0.7334
O ×4 at 0.3096 0.2355 0.1825
O ×4 at 0.1064 0.2083 0.4242
O ×4 at 0.5854 0.2383 0.9941
Volume 82.3 Å³ per formula unit, formation energy -2.449 eV/atom

### Sm2Cr2Fe15
Space group R-3m (No. 166), 57 atoms in the conventional cell
Cell: a = 8.472 Å, c = 12.478 Å
Sm ×6 at 0.3333 0.6667 0.3253
Cr ×6 at 0.3333 0.6667 0.7539
Fe ×18 at 0.1658 0.8342 0.1746
Fe ×9 at 0.8333 0.1667 0.1667
Fe ×18 at 0.2996 0.2996 0.0000
Volume 258.6 Å³ per formula unit, formation energy 0.060 eV/atom

### MnCoB2
Space group Pmc2_1 (No. 26), 8 atoms in the conventional cell
Cell: a = 2.981 Å, b = 4.007 Å, c = 5.440 Å
Mn ×2 at 0.0000 0.8742 0.3220
Co ×2 at 0.5000 0.6341 0.6783
B ×2 at 0.5000 0.1425 0.5327
B ×2 at 0.0000 0.3744 0.4671
Volume 32.5 Å³ per formula unit, formation energy -0.328 eV/atom

### Li6V3P8O29
Space group P-1 (No. 2), 92 atoms in the conventional cell
Cell: a = 9.618 Å, b = 9.625 Å, c = 13.704 Å, α = 89.70 °, β = 88.01 °, γ = 60.05 °
Li ×2 at 0.6861 0.0955 0.4451
Li ×2 at 0.2467 0.6398 0.4380
Li ×2 at 0.3544 0.3352 0.1129
Li ×2 at 0.0774 0.6879 0.9374
Li ×2 at 0.2188 0.0924 0.9361
Li ×2 at 0.9169 0.7708 0.5608
V ×2 at 0.9942 0.5752 0.7465
V ×2 at 0.5732 0.9964 0.2582
V ×2 at 0.5586 0.4326 0.7637
P ×2 at 0.7049 0.2137 0.1646
P ×2 at 0.6867 0.0915 0.6635
P ×2 at 0.2425 0.6725 0.6504
P ×2 at 0.3141 0.3402 0.8755
P ×2 at 0.3307 0.3406 0.3710
P ×2 at 0.0999 0.6696 0.1534
P ×2 at 0.9196 0.7626 0.3409
P ×2 at 0.2461 0.0885 0.1539
O ×2 at 0.7400 0.2616 0.4448
O ×2 at 0.6712 0.2552 0.6648
O ×2 at 0.7341 0.9923 0.9399
O ×2 at 0.6745 0.0704 0.1677
O ×2 at 0.5385 0.3657 0.1635
O ×2 at 0.4716 0.3383 0.8320
O ×2 at 0.3847 0.5141 0.6765
O ×2 at 0.1810 0.8013 0.9135
O ×2 at 0.2641 0.6539 0.1479
O ×2 at 0.4895 0.1791 0.3448
O ×2 at 0.5201 0.1026 0.6805
O ×2 at 0.3344 0.4770 0.3121
O ×2 at 0.3136 0.3432 0.9835
O ×2 at 0.3136 0.3811 0.4763
O ×2 at 0.1742 0.4953 0.8363
O ×2 at 0.3838 0.1164 0.1803
O ×2 at 0.3173 0.1915 0.8338
O ×2 at 0.0846 0.6685 0.6574
O ×2 at 0.0087 0.7821 0.2477
O ×2 at 0.0102 0.7439 0.4300
O ×2 at 0.9991 0.7451 0.0681
O ×2 at 0.1223 0.5034 0.1755
O ×2 at 0.1866 0.3219 0.3367
O ×2 at 0.9104 0.7474 0.8375
O ×2 at 0.0959 0.3864 0.6796
O ×2 at 0.2469 0.0876 0.6540
O ×2 at 0.7803 0.0062 0.7578
O ×2 at 0.7660 0.9965 0.5729
O ×2 at 0.7790 0.2000 0.2686
Volume 549.3 Å³ per formula unit, formation energy -2.531 eV/atom

### GdCo4B
Space group P6/mmm (No. 191), 12 atoms in the conventional cell
Cell: a = 5.040 Å, c = 6.820 Å
Gd ×1 at 0.0000 0.0000 0.5000
Gd ×1 at 0.0000 0.0000 0.0000
Co ×2 at 0.6667 0.3333 0.0000
Co ×6 at 0.0000 0.5000 0.2881
B ×2 at 0.3333 0.6667 0.5000
Volume 75.0 Å³ per formula unit, formation energy -0.253 eV/atom

### AgYSe2
Space group P4/mmm (No. 123), 4 atoms in the conventional cell
Cell: a = 4.067 Å, c = 5.617 Å
Y ×1 at 0.0000 0.0000 0.5000
Ag ×1 at 0.5000 0.5000 0.0000
Se ×1 at 0.5000 0.5000 0.5000
Se ×1 at 0.0000 0.0000 0.0000
Volume 92.9 Å³ per formula unit, formation energy -1.332 eV/atom